## Relaxed crystal structure (computed, ±5 kJ/mol per atom)

BeB6H16
Space group P2_1/c (No. 14), 92 atoms in the conventional cell
Cell: a = 10.257 Å, b = 7.537 Å, c = 10.946 Å, β = 116.21 °
Be ×4 at 0.7915 0.4633 0.2764; neighbours 4 H at 1.53 Å, 4 B at 1.96 Å
B ×4 at 0.6607 0.2583 0.2241; neighbours 3 H at 1.19–1.25 Å, 2 B at 1.76–1.83 Å, 1 Be at 1.96 Å
B ×4 at 0.6044 0.2799 0.3600; neighbours 4 H at 1.19–1.43 Å, 2 B at 1.82 Å
B ×4 at 0.7950 0.2650 0.3946; neighbours 3 H at 1.18–1.25 Å, 2 B at 1.76–1.82 Å, 1 Be at 1.97 Å
B ×4 at 0.8046 0.7223 0.2720; neighbours 3 H at 1.18–1.25 Å, 2 B at 1.76–1.82 Å, 1 Be at 1.96 Å
B ×4 at 0.7748 0.7367 0.0954; neighbours 4 H at 1.19–1.42 Å, 2 B at 1.82 Å
B ×4 at 0.9182 0.6001 0.2205; neighbours 3 H at 1.18–1.25 Å, 2 B at 1.76–1.82 Å, 1 Be at 1.96 Å
H ×4 at 0.6659 0.1284 0.1654; neighbours 1 B at 1.19 Å
H ×4 at 0.5552 0.1504 0.3864; neighbours 1 B at 1.19 Å
H ×4 at 0.8691 0.1368 0.4284; neighbours 1 B at 1.18 Å
H ×4 at 0.5591 0.4212 0.3722; neighbours 1 B at 1.19 Å
H ×4 at 0.5351 0.2705 0.2149; neighbours 2 B at 1.25–1.43 Å
H ×4 at 0.7413 0.2886 0.4763; neighbours 2 B at 1.25–1.42 Å
H ×4 at 0.8703 0.4023 0.4254; neighbours 1 B at 1.25 Å, 1 Be at 1.54 Å
H ×4 at 0.6536 0.3940 0.1564; neighbours 1 B at 1.25 Å, 1 Be at 1.54 Å
H ×4 at 0.8690 0.8225 0.3620; neighbours 1 B at 1.18 Å
H ×4 at 0.8115 0.8707 0.0622; neighbours 1 B at 1.19 Å
H ×4 at 0.0431 0.6345 0.2828; neighbours 1 B at 1.18 Å
H ×4 at 0.6715 0.6598 0.0134; neighbours 1 B at 1.19 Å
H ×4 at 0.7106 0.8088 0.1760; neighbours 2 B at 1.25–1.42 Å
H ×4 at 0.8848 0.6204 0.0967; neighbours 2 B at 1.25–1.42 Å
H ×4 at 0.8993 0.4367 0.2155; neighbours 1 B at 1.24 Å, 1 Be at 1.54 Å
H ×4 at 0.7179 0.6306 0.2965; neighbours 1 B at 1.25 Å, 1 Be at 1.53 Å
Volume 189.8 Å³ per formula unit, formation energy -169 kJ/mol

---

## Relaxed crystal structures (±1.2 kcal/mol per atom)

### KBe2B3O7
Space group C2/c (No. 15), 52 atoms in the conventional cell
Cell: a = 10.354 Å, b = 8.960 Å, c = 6.477 Å, β = 114.70 °
K ×4 at 0.5000 0.6781 0.7500
Be ×8 at 0.6543 0.7100 0.3425
B ×4 at 0.5000 0.9502 0.2500
B ×8 at 0.2482 0.0193 0.6834
O ×4 at 0.5000 0.7979 0.2500
O ×8 at 0.2212 0.1663 0.6187
O ×8 at 0.3856 0.9653 0.7351
O ×8 at 0.1492 0.9298 0.6957
Volume 136.5 Å³ per formula unit, formation energy -852 kcal/mol

---

### K3Be3B3P6O25
Space group P4_332 (No. 212), 160 atoms in the conventional cell
Cell: a = 12.495 Å
K ×8 at 0.4090 0.4090 0.4090
K ×4 at 0.3750 0.8750 0.6250
Be ×12 at 0.4359 0.3750 0.6859
B ×12 at 0.6146 0.1250 0.6354
P ×24 at 0.3377 0.5896 0.6468
O ×24 at 0.3788 0.2695 0.6362
O ×24 at 0.3110 0.0820 0.6163
O ×24 at 0.4012 0.1809 0.4645
O ×24 at 0.3687 0.6468 0.7515
O ×4 at 0.1250 0.8750 0.3750
Volume 487.7 Å³ per formula unit, formation energy -2413 kcal/mol

---

### LiBeB
Space group Imm2 (No. 44), 24 atoms in the conventional cell
Cell: a = 3.366 Å, b = 10.631 Å, c = 5.012 Å
Li ×4 at 0.0000 0.6506 0.8993
Li ×2 at 0.0000 0.5000 0.6425
Li ×2 at 0.5000 0.5000 0.4019
Be ×4 at 0.0000 0.8211 0.1275
Be ×4 at 0.0000 0.8260 0.6676
B ×4 at 0.5000 0.8319 0.8826
B ×2 at 0.5000 0.0000 0.6595
B ×2 at 0.5000 0.5000 0.9508
Volume 22.4 Å³ per formula unit, formation energy 12 kcal/mol

---

### LiBeBO3
Space group P-1 (No. 2), 12 atoms in the conventional cell
Cell: a = 4.595 Å, b = 4.652 Å, c = 5.825 Å, α = 68.31 °, β = 72.15 °, γ = 61.10 °
Li ×2 at 0.7437 0.1299 0.6613
Be ×2 at 0.3579 0.7269 0.8433
B ×2 at 0.0704 0.4021 0.7688
O ×2 at 0.3316 0.0988 0.7590
O ×2 at 0.1229 0.6904 0.7077
O ×2 at 0.7431 0.4214 0.8395
Volume 50.0 Å³ per formula unit, formation energy -392 kcal/mol